## Average voltages against Li, lowest structures at 0 K (computed, ±0.14 V)

K2MnO4: step K2MnO4 to K8Li3Mn4O16; Li per unit of it 0 to 0.75; voltage against Li metal 2.89 V. K2MnO4: step K8Li3Mn4O16 to K8Li9Mn4O16; Li per unit of it 0.75 to 2.25; voltage against Li metal 2.17 V. K2MnO4: step K8Li9Mn4O16 to K2Li3MnO4; Li per unit of it 2.25 to 3; voltage against Li metal 2.02 V. K11Mn4O16: step K11Mn4O16 to K11LiMn4O16; Li per unit of it 0 to 1; voltage against Li metal 3.36 V.